# Li3Ni3TiO8 polymorphs (computed, machine-learned potential, ±2 kcal/mol)

A) P1, 136.3 Å³ per formula unit, energy above the lowest 0.4 kcal/mol; a = 5.752 Å, b = 5.784 Å, c = 9.880 Å, α = 88.6 °, β = 73.5 °, γ = 60.8 °
   Li: 6 O at 2.00–2.31 Å
   Ti: 6 O at 1.88–2.06 Å
   Ni: 6 O at 1.85–2.13 Å
   O: 2 to 3 Ni at 1.85–2.13 Å, 0 to 1 Ti at 1.88–2.06 Å, 2 to 3 Li at 2.00–2.31 Å
B) C2/c, 135.9 Å³ per formula unit, energy above the lowest 0.0 kcal/mol; a = 10.209 Å, b = 5.674 Å, c = 10.075 Å, β = 111.3 °
   Li: 6 O at 2.01–2.22 Å
   Ti: 6 O at 1.95–1.97 Å
   Ni: 6 O at 1.87–2.11 Å
   O: 2 to 3 Ni at 1.87–2.11 Å, 0 to 1 Ti at 1.95–1.97 Å, 2 to 3 Li at 2.01–2.22 Å
C) P-1, 136.0 Å³ per formula unit, energy above the lowest 0.1 kcal/mol; a = 5.677 Å, b = 5.720 Å, c = 5.781 Å, α = 61.0 °, β = 60.6 °, γ = 90.0 °
   Li: 6 O at 2.02–2.22 Å
   Ti: 6 O at 1.96–1.98 Å
   Ni: 6 O at 1.87–2.15 Å
   O: 2 to 3 Ni at 1.87–2.15 Å, 0 to 1 Ti at 1.96–1.98 Å, 2 to 3 Li at 2.02–2.22 Å

---

# Li3Ni5OF11 polymorphs (±7 meV/atom)

A) P1, 204.8 Å³ per formula unit, relative energy 8 meV/atom; a = 5.099 Å, b = 5.415 Å, c = 8.725 Å, α = 104.9 °, β = 90.1 °, γ = 117.4 °
   Li: 4 to 6 F at 1.87–2.29 Å, 0 to 1 O at 1.87 Å
   Ni: 0 to 1 O at 1.92 Å, 5 to 6 F at 1.98–2.16 Å
   O: 1 Li at 1.87 Å, 3 Ni at 1.92 Å
   F: 0 to 2 Li at 1.87–2.29 Å, 2 to 3 Ni at 1.98–2.16 Å
B) P1, 203.0 Å³ per formula unit, relative energy 0 meV/atom; a = 5.031 Å, b = 5.416 Å, c = 8.780 Å, α = 73.9 °, β = 89.5 °, γ = 63.1 °
   Li: 4 to 6 F at 1.89–2.33 Å, 0 to 1 O at 1.86 Å
   Ni: 0 to 1 O at 1.91–1.93 Å, 5 to 6 F at 1.97–2.15 Å
   O: 1 Li at 1.86 Å, 3 Ni at 1.91–1.93 Å
   F: 1 to 2 Li at 1.89–2.33 Å, 2 to 3 Ni at 1.97–2.15 Å
C) P1, 203.7 Å³ per formula unit, relative energy 6 meV/atom; a = 5.069 Å, b = 5.410 Å, c = 8.771 Å, α = 74.5 °, β = 89.5 °, γ = 62.5 °
   Li: 5 to 6 F at 1.88–2.30 Å, 0 to 1 O at 2.03 Å
   Ni: 0 to 1 O at 1.89–1.93 Å, 5 to 6 F at 1.97–2.13 Å
   O: 3 Ni at 1.89–1.93 Å, 1 Li at 2.03 Å
   F: 1 to 2 Li at 1.88–2.30 Å, 2 to 3 Ni at 1.97–2.13 Å
D) P1, 205.7 Å³ per formula unit, relative energy 79 meV/atom; a = 4.991 Å, b = 5.282 Å, c = 8.875 Å, α = 82.7 °, β = 77.9 °, γ = 64.2 °
   Li: 5 to 6 F at 1.89–2.36 Å, 0 to 1 O at 1.89 Å
   Ni: 0 to 1 O at 1.92–1.97 Å, 5 to 6 F at 1.96–2.22 Å
   O: 1 Li at 1.89 Å, 3 Ni at 1.92–1.97 Å
   F: 2 to 3 Ni at 1.96–2.22 Å, 1 to 2 Li at 1.89–2.36 Å

---

# Li3NiB2O6 polymorphs (±1.9 kcal/mol)

a) P2_1/c, 100.9 Å³ per formula unit, relative energy 0.0 kcal/mol; a = 5.160 Å, b = 8.580 Å, c = 10.289 Å, β = 117.6 °
   Li: 4 to 5 O at 1.86–2.25 Å
   Ni: 6 O at 1.87–2.36 Å
   B: 3 O at 1.35–1.41 Å
   O: 1 B at 1.35–1.41 Å, 1 Ni at 1.87–2.36 Å, 2 to 4 Li at 1.86–2.25 Å
b) P-1, 115.5 Å³ per formula unit, relative energy 11.9 kcal/mol; a = 4.890 Å, b = 6.205 Å, c = 7.908 Å, α = 74.4 °, β = 89.2 °, γ = 89.5 °
   Li: 4 O at 1.88–2.14 Å
   Ni: 4 O at 1.81–1.87 Å
   B: 3 O at 1.33–1.41 Å
   O: 1 B at 1.33–1.41 Å, 0 to 1 Ni at 1.81–1.87 Å, 1 to 3 Li at 1.88–2.14 Å

---

# Li3NiCPO7 polymorphs (±2 kcal/mol)

a) P1, 126.8 Å³ per formula unit, energy above the lowest 4.0 kcal/mol
   Li: 4 to 6 O at 1.89–2.48 Å
   Ni: 5 to 6 O at 1.97–2.25 Å
   P: 4 O at 1.50–1.58 Å
   C: 3 O at 1.27–1.30 Å
   O: 0 to 1 C at 1.27–1.30 Å, 1 to 4 Li at 1.89–2.48 Å, 0 to 2 Ni at 1.97–2.25 Å, 0 to 1 P at 1.50–1.58 Å

b) P1, 126.7 Å³ per formula unit, energy above the lowest 3.1 kcal/mol
   Li: 3 to 5 O at 1.88–2.42 Å
   Ni: 6 O at 1.96–2.24 Å
   P: 4 O at 1.52–1.57 Å
   C: 3 O at 1.27–1.30 Å
   O: 0 to 1 C at 1.27–1.30 Å, 0 to 4 Li at 1.88–2.42 Å, 0 to 2 Ni at 1.96–2.24 Å, 0 to 1 P at 1.52–1.57 Å

c) P2_1/c, 123.9 Å³ per formula unit, energy above the lowest 9.3 kcal/mol
   Li: 4 to 5 O at 1.88–2.38 Å
   Ni: 6 O at 2.02–2.15 Å
   P: 4 O at 1.52–1.55 Å
   C: 3 O at 1.27–1.30 Å
   O: 0 to 1 C at 1.27–1.30 Å, 1 to 3 Li at 1.88–2.38 Å, 0 to 1 Ni at 2.02–2.15 Å, 0 to 1 P at 1.52–1.55 Å

d) P2_1, 128.5 Å³ per formula unit, energy above the lowest 3.4 kcal/mol
   Li: 4 to 5 O at 1.94–2.37 Å
   Ni: 6 O at 1.97–2.33 Å
   P: 4 O at 1.53–1.55 Å
   C: 3 O at 1.28 Å
   O: 0 to 1 C at 1.28 Å, 1 to 3 Li at 1.94–2.37 Å, 0 to 1 Ni at 1.97–2.33 Å, 0 to 1 P at 1.53–1.55 Å

e) P1, 126.9 Å³ per formula unit, energy above the lowest 2.9 kcal/mol
   Li: 4 to 5 O at 1.85–2.42 Å
   Ni: 6 O at 1.95–2.30 Å
   P: 4 O at 1.52–1.55 Å
   C: 3 O at 1.27–1.30 Å
   O: 0 to 1 C at 1.27–1.30 Å, 0 to 3 Li at 1.85–2.42 Å, 0 to 2 Ni at 1.95–2.30 Å, 0 to 1 P at 1.52–1.55 Å

f) P1, 127.2 Å³ per formula unit, energy above the lowest 4.3 kcal/mol
   Li: 3 to 6 O at 1.88–2.47 Å
   Ni: 5 to 6 O at 1.99–2.28 Å
   P: 4 O at 1.50–1.55 Å
   C: 3 O at 1.26–1.32 Å
   O: 0 to 1 C at 1.26–1.32 Å, 0 to 4 Li at 1.88–2.47 Å, 0 to 2 Ni at 1.99–2.28 Å, 0 to 1 P at 1.50–1.55 Å

g) P2_1/m, 126.6 Å³ per formula unit, energy above the lowest 0.0 kcal/mol
   Li: 4 to 5 O at 1.88–2.18 Å
   Ni: 6 O at 1.99–2.19 Å
   P: 4 O at 1.52–1.54 Å
   C: 3 O at 1.28 Å
   O: 0 to 1 P at 1.52–1.54 Å, 0 to 1 Ni at 1.99–2.19 Å, 1 to 3 Li at 1.88–2.18 Å, 0 to 1 C at 1.28 Å

h) P2_1/c, 123.2 Å³ per formula unit, energy above the lowest 10.4 kcal/mol
   Li: 4 to 5 O at 1.88–2.39 Å
   Ni: 6 O at 2.02–2.17 Å
   P: 4 O at 1.52–1.55 Å
   C: 3 O at 1.27–1.31 Å
   O: 0 to 1 C at 1.27–1.31 Å, 1 to 3 Li at 1.88–2.39 Å, 0 to 1 Ni at 2.02–2.17 Å, 0 to 1 P at 1.52–1.55 Å

---

# Li3NiCr3O8 polymorphs

a) P2/m, 135.5 Å³ per formula unit, relative energy 5.7 kcal/mol; a = 9.937 Å, b = 5.734 Å, c = 10.093 Å, β = 109.5 °
   Li: 6 O at 2.06–2.20 Å
   Cr: 6 O at 1.94–1.99 Å
   Ni: 6 O at 1.87–1.91 Å
   O: 0 to 1 Ni at 1.87–1.91 Å, 2 to 3 Cr at 1.94–1.99 Å, 2 to 3 Li at 2.06–2.20 Å
b) R-3m, 135.4 Å³ per formula unit, relative energy 0.0 kcal/mol; a = 5.735 Å, c = 14.257 Å
   Li: 6 O at 2.10 Å
   Cr: 6 O at 1.98 Å
   Ni: 6 O at 1.88 Å
   O: 2 to 3 Cr at 1.98 Å, 2 to 3 Li at 2.10 Å, 0 to 1 Ni at 1.88 Å

---

# Li3NiFe3O8 polymorphs (±10 kJ/mol)

A) C2/m, 139.7 Å³ per formula unit, relative energy 45.7 kJ/mol; a = 10.047 Å, b = 5.828 Å, c = 5.851 Å, β = 125.4 °
   Li (0.750, 0.250, 0.500): 6 O at 2.09–2.15 Å
   Li (0.500, 0.000, 0.500): 6 O at 2.09 Å
   Fe (0.750, 0.250, 0.000): 6 O at 1.98–2.04 Å
   Fe (0.000, 0.500, 0.000): 6 O at 1.86–1.88 Å
   Ni (0.000, 0.000, 0.000): 6 O at 2.02–2.05 Å
   O (0.496, 0.228, 0.218): 2 Fe at 1.86–2.02 Å, 1 Ni at 2.05 Å, 2 Li at 2.09 Å
   O (0.229, 0.500, 0.223): 3 Fe at 1.88–2.04 Å, 2 Li at 2.10 Å
   O (0.246, 0.000, 0.225): 2 Fe at 1.98 Å, 1 Ni at 2.02 Å, 3 Li at 2.09–2.15 Å

B) R-3m, 139.8 Å³ per formula unit, relative energy 0.0 kJ/mol; a = 5.814 Å, c = 14.329 Å
   Li (0.333, 0.167, 0.167): 6 O at 2.11 Å
   Fe (0.667, 0.833, 0.333): 6 O at 2.00–2.03 Å
   Ni (0.000, 0.000, 0.000): 6 O at 1.89 Å
   O (0.667, 0.333, 0.076): 3 Fe at 2.00 Å, 3 Li at 2.12 Å
   O (0.688, 0.844, 0.073): 1 Ni at 1.89 Å, 2 Fe at 2.03 Å, 2 Li at 2.11 Å